# Relaxed crystal structures (calculated, ±0.05 eV per atom)

CaCuSb
Space group P6_3/mmc (No. 194), 6 atoms in the conventional cell
Cell: a = 4.436 Å, c = 8.092 Å
Ca ×2; neighbours 6 Cu at 3.26 Å, 6 Sb at 3.26 Å, 2 Ca at 4.05 Å
Cu ×2; neighbours 3 Sb at 2.56 Å, 6 Ca at 3.26 Å
Sb ×2; neighbours 3 Cu at 2.56 Å, 6 Ca at 3.26 Å
Volume 69.0 Å³ per formula unit, formation energy -2.39 eV per formula unit
Same arrangement of atoms: CaZnSn

---

K4MnZr3P6O24
Space group P2_1 (No. 4), 76 atoms in the conventional cell
Cell: a = 10.180 Å, b = 10.158 Å, c = 10.212 Å, β = 90.11 °
K ×2; neighbours 14 O at 2.81–3.52 Å
K ×2; neighbours 9 O at 2.73–3.37 Å
K ×2; neighbours 13 O at 2.87–3.47 Å
K ×2; neighbours 9 O at 2.71–3.39 Å
Zr ×2; neighbours 6 O at 2.01–2.10 Å
Zr ×2; neighbours 6 O at 2.05–2.11 Å
Zr ×2; neighbours 6 O at 2.04–2.10 Å
Mn ×2; neighbours 6 O at 2.14–2.19 Å
P ×2; neighbours 4 O at 1.50–1.55 Å
P ×2; neighbours 4 O at 1.50–1.55 Å
P ×2; neighbours 4 O at 1.53 Å
P ×2; neighbours 4 O at 1.50–1.55 Å
P ×2; neighbours 4 O at 1.50–1.55 Å
P ×2; neighbours 4 O at 1.51–1.56 Å
O ×2; neighbours 1 P at 1.54 Å, 1 Zr at 2.06 Å, 1 K at 2.98 Å
O ×2; neighbours 1 P at 1.54 Å, 1 Zr at 2.09 Å, 3 K at 2.94–3.39 Å
O ×2; neighbours 1 P at 1.50 Å, 1 Mn at 2.19 Å, 2 K at 2.79–2.93 Å
O ×2; neighbours 1 P at 1.55 Å, 1 Zr at 2.05 Å, 2 K at 3.07–3.16 Å
O ×2; neighbours 1 P at 1.55 Å, 1 Zr at 2.07 Å, 1 K at 2.93 Å
O ×2; neighbours 1 P at 1.53 Å, 1 Zr at 2.10 Å, 1 K at 2.99 Å
O ×2; neighbours 1 P at 1.54 Å, 1 Zr at 2.06 Å, 1 K at 2.98 Å
O ×2; neighbours 1 P at 1.55 Å, 1 Zr at 2.07 Å, 2 K at 2.92–3.49 Å
O ×2; neighbours 1 P at 1.53 Å, 1 Zr at 2.10 Å, 3 K at 3.27–3.37 Å
O ×2; neighbours 1 P at 1.53 Å, 1 Zr at 2.07 Å, 2 K at 3.24–3.27 Å
O ×2; neighbours 1 P at 1.53 Å, 1 Zr at 2.11 Å, 1 K at 3.12 Å
O ×2; neighbours 1 P at 1.54 Å, 1 Zr at 2.06 Å, 3 K at 3.22–3.37 Å
O ×2; neighbours 1 P at 1.54 Å, 1 Zr at 2.06 Å, 1 K at 2.96 Å
O ×2; neighbours 1 P at 1.54 Å, 1 Zr at 2.05 Å, 2 K at 3.28–3.37 Å
O ×2; neighbours 1 P at 1.55 Å, 1 Zr at 2.05 Å, 2 K at 3.04–3.30 Å
O ×2; neighbours 1 P at 1.50 Å, 1 Mn at 2.18 Å, 3 K at 2.86–3.35 Å
O ×2; neighbours 1 P at 1.50 Å, 1 Mn at 2.19 Å, 2 K at 2.73–3.47 Å
O ×2; neighbours 1 P at 1.55 Å, 1 Zr at 2.01 Å, 1 K at 3.07 Å
O ×2; neighbours 1 P at 1.53 Å, 1 Zr at 2.05 Å, 1 K at 3.02 Å
O ×2; neighbours 1 P at 1.50 Å, 1 Mn at 2.19 Å, 1 K at 2.75 Å
O ×2; neighbours 1 P at 1.56 Å, 1 Zr at 2.04 Å, 3 K at 2.87–3.52 Å
O ×2; neighbours 1 P at 1.51 Å, 1 Mn at 2.14 Å, 2 K at 2.81–2.83 Å
O ×2; neighbours 1 P at 1.51 Å, 1 Mn at 2.15 Å, 2 K at 2.71–3.32 Å
O ×2; neighbours 1 P at 1.54 Å, 1 Zr at 2.08 Å, 3 K at 3.02–3.39 Å
Volume 528.0 Å³ per formula unit, formation energy -111.31 eV per formula unit

---

Ce10Te19
Space group P4_2/n (No. 86), 58 atoms in the conventional cell
Cell: a = 9.953 Å, c = 18.129 Å
Ce ×4; neighbours 9 Te at 3.25–3.40 Å, 4 Ce at 4.42–4.48 Å
Ce ×8; neighbours 9 Te at 3.24–3.42 Å, 4 Ce at 4.43–4.56 Å
Ce ×8; neighbours 8 Te at 3.23–3.31 Å, 5 Ce at 4.42–5.00 Å
Te ×8; neighbours 5 Ce at 3.23–3.31 Å
Te ×8; neighbours 5 Ce at 3.23–3.31 Å
Te ×8; neighbours 2 Te at 2.92–3.12 Å, 4 Ce at 3.24–3.42 Å
Te ×2; neighbours 4 Te at 3.29 Å, 4 Ce at 3.30 Å
Te ×8; neighbours 3 Te at 2.92–3.29 Å, 4 Ce at 3.28–3.37 Å
Te ×4; neighbours 5 Ce at 3.24–3.28 Å
Volume 898.0 Å³ per formula unit, formation energy -46.35 eV per formula unit

---

In2Br3
Space group P2_1 (No. 4), 160 atoms in the conventional cell
Cell: a = 12.816 Å, b = 12.712 Å, c = 32.568 Å, β = 90.44 °
In: neighbours 3 to 8 Br at 2.53–3.65 Å, 0 to 1 In at 2.69–2.71 Å
Br: neighbours 2 to 5 In at 2.53–3.65 Å
Volume 165.8 Å³ per formula unit, formation energy -4.26 eV per formula unit

---

Na3MgScP2SO12
Space group Cc (No. 9), 80 atoms in the conventional cell
Cell: a = 15.245 Å, b = 8.886 Å, c = 8.897 Å, β = 125.50 °
Na ×4; neighbours 8 O at 2.36–2.90 Å
Na ×4; neighbours 7 O at 2.31–2.88 Å
Na ×4; neighbours 6 O at 2.29–2.56 Å
Mg ×4; neighbours 6 O at 2.02–2.21 Å
Sc ×4; neighbours 6 O at 1.97–2.17 Å
P ×4; neighbours 4 O at 1.52–1.55 Å
P ×4; neighbours 4 O at 1.51–1.56 Å
S ×4; neighbours 4 O at 1.44–1.48 Å
O ×4; neighbours 1 P at 1.53 Å, 1 Mg at 2.07 Å, 2 Na at 2.45–2.90 Å
O ×4; neighbours 1 S at 1.44 Å, 1 Mg at 2.02 Å
O ×4; neighbours 1 P at 1.51 Å, 1 Mg at 2.03 Å, 1 Na at 2.31 Å
O ×4; neighbours 1 P at 1.55 Å, 1 Sc at 2.02 Å, 2 Na at 2.62–2.88 Å
O ×4; neighbours 1 P at 1.54 Å, 1 Sc at 1.97 Å, 1 Na at 2.83 Å
O ×4; neighbours 1 S at 1.47 Å, 1 Sc at 2.17 Å, 1 Na at 2.53 Å
O ×4; neighbours 1 P at 1.52 Å, 1 Mg at 2.09 Å, 2 Na at 2.36–2.38 Å
O ×4; neighbours 1 P at 1.52 Å, 1 Mg at 2.06 Å, 2 Na at 2.29–2.36 Å
O ×4; neighbours 1 S at 1.47 Å, 1 Mg at 2.21 Å, 3 Na at 2.45–2.59 Å
O ×4; neighbours 1 P at 1.54 Å, 1 Sc at 2.05 Å, 2 Na at 2.43–2.56 Å
O ×4; neighbours 1 S at 1.48 Å, 1 Sc at 2.17 Å, 2 Na at 2.48–2.52 Å
O ×4; neighbours 1 P at 1.56 Å, 1 Sc at 2.12 Å, 3 Na at 2.40–2.50 Å
Volume 245.3 Å³ per formula unit, formation energy -53.70 eV per formula unit

---

Na2LaTa3Si2P4O24
Space group P1 (No. 1), 108 atoms in the conventional cell
Cell: a = 8.756 Å, b = 8.761 Å, c = 22.588 Å, α = 90.14 °, β = 90.01 °, γ = 119.90 °
Na: neighbours 6 to 7 O at 2.30–2.89 Å
La: neighbours 6 O at 2.27–2.45 Å
Ta: neighbours 6 O at 1.87–2.09 Å
Si: neighbours 4 O at 1.58–1.66 Å
P: neighbours 4 O at 1.49–1.59 Å
O: neighbours 0 to 1 P at 1.49–1.59 Å, 0 to 1 La at 2.27–2.45 Å, 0 to 1 Ta at 1.87–2.09 Å, 0 to 1 Si at 1.58–1.66 Å, 0 to 1 Na at 2.30–2.89 Å
Volume 500.7 Å³ per formula unit, formation energy -104.63 eV per formula unit

---

PbInCl3
Space group Cm (No. 8), 10 atoms in the conventional cell
Cell: a = 8.000 Å, b = 7.879 Å, c = 5.618 Å, β = 90.43 °
In ×2; neighbours 3 Cl at 2.97 Å
Pb ×2; neighbours 6 Cl at 2.82–2.84 Å
Cl ×2; neighbours 2 Pb at 2.83 Å, 1 In at 2.97 Å
Cl ×4; neighbours 2 Pb at 2.82–2.84 Å, 1 In at 2.97 Å
Volume 177.0 Å³ per formula unit, formation energy -5.20 eV per formula unit

---

CaFe2O4
Space group P3m1 (No. 156), 42 atoms in the conventional cell
Cell: a = 6.186 Å, c = 15.188 Å
Ca ×1; neighbours 4 O at 2.15–2.21 Å
Ca ×1; neighbours 4 O at 2.15 Å
Ca ×1; neighbours 6 O at 2.26–2.34 Å
Ca ×1; neighbours 4 O at 2.16–2.20 Å
Ca ×1; neighbours 4 O at 2.18–2.23 Å
Ca ×1; neighbours 4 O at 2.18–2.22 Å
Fe ×3; neighbours 6 O at 1.97–2.27 Å
Fe ×3; neighbours 6 O at 2.02–2.06 Å
Fe ×1; neighbours 6 O at 2.01–2.04 Å
Fe ×3; neighbours 6 O at 2.01–2.13 Å
Fe ×1; neighbours 6 O at 2.02–2.04 Å
Fe ×1; neighbours 4 O at 1.92 Å
O ×3; neighbours 2 Fe at 1.97 Å, 2 Ca at 2.15–2.26 Å
O ×1; neighbours 3 Fe at 2.05 Å, 1 Ca at 2.15 Å
O ×3; neighbours 3 Fe at 2.01 Å, 1 Ca at 2.18 Å
O ×3; neighbours 3 Fe at 2.02–2.04 Å, 1 Ca at 2.16 Å
O ×1; neighbours 4 Fe at 1.92–2.27 Å
O ×1; neighbours 3 Fe at 2.06 Å, 1 Ca at 2.20 Å
O ×3; neighbours 3 Fe at 2.02–2.05 Å, 1 Ca at 2.18 Å
O ×3; neighbours 3 Fe at 2.01–2.04 Å, 1 Ca at 2.16 Å
O ×1; neighbours 3 Fe at 2.06 Å, 1 Ca at 2.23 Å
O ×1; neighbours 3 Fe at 2.02 Å, 1 Ca at 2.21 Å
O ×3; neighbours 3 Fe at 1.92–2.13 Å, 1 Ca at 2.34 Å
O ×1; neighbours 3 Fe at 2.02 Å, 1 Ca at 2.22 Å
Volume 83.9 Å³ per formula unit, formation energy -14.90 eV per formula unit
Same arrangement of atoms: ZnFe2O4, MgAl2O4